# Polymorphs of NdGaO3 (calculated, machine-learned potential, ±0.8 kcal/mol)

A) P4mm, 61.5 Å³ per formula unit, energy above the lowest 12.8 kcal/mol; a = 3.686 Å, c = 4.528 Å
   Nd (0.500, 0.500, 0.308): 8 O at 2.37–2.69 Å
   Ga (0.000, 0.000, 0.756): 5 O at 1.85–1.92 Å
   O (0.000, 0.500, 0.636): 2 Ga at 1.92 Å, 2 Nd at 2.37 Å
   O (0.000, 0.000, 0.163): 1 Ga at 1.85 Å, 4 Nd at 2.69 Å

B) Pnma, 56.8 Å³ per formula unit, energy above the lowest 0.0 kcal/mol; a = 5.488 Å, b = 7.662 Å, c = 5.399 Å
   Nd (0.455, 0.750, 0.990): 12 O at 2.34–3.33 Å
   Ga (0.500, 0.500, 0.500): 6 O at 1.97–1.98 Å
   O (0.208, 0.957, 0.708): 2 Ga at 1.97 Å, 4 Nd at 2.36–3.33 Å
   O (0.980, 0.250, 0.919): 2 Ga at 1.97 Å, 4 Nd at 2.34–3.14 Å

---

# Crystal structures (±0.07 eV/atom)

### NiNd3GaS7
Space group P6_3 (No. 173), 24 atoms in the conventional cell
Cell: a = 9.768 Å, c = 6.094 Å
Nd ×6 at 0.6250 0.7788 0.1812; neighbours 8 S at 2.80–3.70 Å
Ga ×2 at 0.6667 0.3333 0.1042; neighbours 4 S at 2.23–2.27 Å
Ni ×2 at 0.0000 0.0000 0.4938; neighbours 6 S at 2.44–2.52 Å
S ×6 at 0.4788 0.9113 0.4556; neighbours 1 Ga at 2.27 Å, 3 Nd at 2.82–3.02 Å
S ×2 at 0.6667 0.3333 0.4707; neighbours 1 Ga at 2.23 Å, 3 Nd at 2.80 Å
S ×6 at 0.9030 0.7693 0.2546; neighbours 2 Ni at 2.44–2.52 Å, 4 Nd at 2.80–3.70 Å
Volume 251.8 Å³ per formula unit, formation energy -1.796 eV/atom

### Pr3Co13B2
Space group P6/mmm (No. 191), 18 atoms in the conventional cell
Cell: a = 5.082 Å, c = 10.712 Å
Pr ×2 at 0.0000 0.0000 0.3213; neighbours 18 Co at 2.93–3.24 Å, 2 Pr at 3.44–3.83 Å
Pr ×1 at 0.0000 0.0000 0.0000; neighbours 12 Co at 2.92 Å, 6 B at 2.93 Å, 2 Pr at 3.44 Å
Co ×3 at 0.5000 0.0000 0.5000; neighbours 8 Co at 2.44–2.54 Å, 4 Pr at 3.18 Å
Co ×4 at 0.3333 0.6667 0.3184; neighbours 9 Co at 2.44–2.93 Å, 3 Pr at 2.93 Å
Co ×6 at 0.5000 0.0000 0.1338; neighbours 2 B at 2.05 Å, 7 Co at 2.46–2.87 Å, 4 Pr at 2.92–3.24 Å
B ×2 at 0.3333 0.6667 0.0000; neighbours 6 Co at 2.05 Å, 3 Pr at 2.93 Å
Volume 239.6 Å³ per formula unit, formation energy -0.166 eV/atom

### CoPd2N2
Space group R-3m (No. 166), 15 atoms in the conventional cell
Cell: a = 2.795 Å, c = 24.375 Å
Co ×3 at 0.3333 0.6667 0.1667; neighbours 6 N at 1.90 Å
Pd ×6 at 0.6667 0.3333 0.0461; neighbours 1 N at 1.93 Å
N ×6 at 0.0000 0.0000 0.2082; neighbours 3 Co at 1.90 Å, 1 Pd at 1.93 Å
Volume 55.0 Å³ per formula unit, formation energy 0.519 eV/atom

### PuHg3
Space group Fm-3m (No. 225), 16 atoms in the conventional cell
Cell: a = 7.161 Å
Pu ×4 at 0.0000 0.0000 0.0000; neighbours 14 Hg at 3.10–3.58 Å
Hg ×8 at 0.2500 0.2500 0.7500; neighbours 4 Hg at 3.10 Å, 4 Pu at 3.10 Å
Hg ×4 at 0.5000 0.5000 0.5000; neighbours 8 Hg at 3.10 Å, 6 Pu at 3.58 Å
Volume 91.8 Å³ per formula unit, formation energy -0.343 eV/atom